Relaxed crystal structures (computed, from a machine-learned potential, ±0.7 kcal/mol per atom)

Pb4Bi14Cl8O21
Space group P1 (No. 1), 47 atoms in the conventional cell
Cell: a = 3.909 Å, b = 14.944 Å, c = 15.866 Å, α = 102.38 °, β = 97.00 °, γ = 97.45 °
Bi ×1; neighbours 4 O at 2.06–2.41 Å
Bi ×1; neighbours 5 O at 2.12–2.36 Å
Bi ×1; neighbours 4 O at 2.07–2.29 Å
Bi ×1; neighbours 4 O at 2.12–2.23 Å
Bi ×1; neighbours 4 O at 2.11–2.44 Å, 2 Cl at 3.22 Å
Bi ×1; neighbours 4 O at 1.97–2.62 Å, 2 Cl at 3.28 Å
Bi ×1; neighbours 4 O at 2.24–2.29 Å, 4 Cl at 3.07–3.20 Å
Bi ×1; neighbours 4 O at 2.24–2.32 Å, 4 Cl at 3.05–3.11 Å
Bi ×1; neighbours 4 O at 2.14–2.32 Å, 4 Cl at 3.23–3.28 Å
Bi ×1; neighbours 4 O at 2.22–2.35 Å, 4 Cl at 3.08–3.20 Å
Bi ×1; neighbours 6 O at 2.12–2.86 Å, 1 Cl at 3.10 Å
Bi ×1; neighbours 6 O at 2.14–2.88 Å
Bi ×1; neighbours 4 O at 2.16–2.44 Å, 4 Cl at 2.92–3.22 Å
Bi ×1; neighbours 4 O at 2.09–2.50 Å, 4 Cl at 2.95–3.29 Å
Pb ×1; neighbours 7 O at 2.34–2.86 Å
Pb ×1; neighbours 8 O at 2.52–3.03 Å
Pb ×1; neighbours 4 O at 2.22–2.95 Å, 2 Cl at 3.49–3.51 Å
Pb ×1; neighbours 2 O at 2.11–2.16 Å, 2 Cl at 3.35–3.40 Å
Cl ×1; neighbours 4 Bi at 3.07–3.22 Å
Cl ×1; neighbours 4 Bi at 3.05–3.29 Å
Cl ×1; neighbours 4 Bi at 3.22–3.25 Å
Cl ×1; neighbours 4 Bi at 3.08–3.28 Å
Cl ×1; neighbours 4 Bi at 3.19–3.28 Å
Cl ×1; neighbours 4 Bi at 3.11–3.20 Å
Cl ×1; neighbours 3 Bi at 2.92–3.10 Å, 2 Pb at 3.49–3.51 Å
Cl ×1; neighbours 2 Bi at 2.95 Å, 2 Pb at 3.35–3.40 Å
O ×1; neighbours 1 Bi at 2.07 Å, 3 Pb at 2.22–2.60 Å
O ×1; neighbours 3 Pb at 2.11–2.62 Å, 1 Bi at 2.20 Å
O ×1; neighbours 4 Bi at 2.16–2.86 Å
O ×1; neighbours 3 Bi at 2.09–2.24 Å
O ×1; neighbours 4 Bi at 2.24–2.44 Å
O ×1; neighbours 4 Bi at 2.24–2.50 Å
O ×1; neighbours 4 Bi at 2.22–2.44 Å
O ×1; neighbours 4 Bi at 2.14–2.62 Å
O ×1; neighbours 2 Bi at 2.06–2.29 Å, 2 Pb at 2.56 Å
O ×1; neighbours 2 Bi at 2.12–2.21 Å, 2 Pb at 2.53 Å
O ×1; neighbours 4 Bi at 2.11–2.75 Å
O ×1; neighbours 4 Bi at 1.97–2.88 Å
O ×1; neighbours 2 Bi at 2.22 Å, 2 Pb at 2.34–2.71 Å
O ×1; neighbours 2 Bi at 2.23 Å, 2 Pb at 2.49–2.52 Å
O ×1; neighbours 3 Bi at 2.14–2.24 Å, 1 Pb at 2.86 Å
O ×1; neighbours 3 Bi at 2.12–2.16 Å, 1 Pb at 2.69 Å
O ×1; neighbours 4 Bi at 2.29–2.32 Å
O ×1; neighbours 4 Bi at 2.29–2.35 Å
O ×1; neighbours 3 Bi at 2.24–2.36 Å, 1 Pb at 2.95 Å
O ×1; neighbours 2 Bi at 2.12–2.84 Å, 1 Pb at 2.16 Å
O ×1; neighbours 1 Bi at 2.14 Å, 3 Pb at 2.27–3.03 Å
Volume 886.9 Å³ per formula unit, formation energy -1285 kcal/mol

---

PbBi4Cl2O6
Space group I4/mmm (No. 139), 26 atoms in the conventional cell
Cell: a = 3.892 Å, c = 30.822 Å
Bi ×4; neighbours 4 O at 2.30 Å, 4 Cl at 3.08 Å
Bi ×4; neighbours 4 O at 2.17 Å
Pb ×2; neighbours 8 O at 2.58 Å
Cl ×4; neighbours 4 Bi at 3.08 Å
O ×4; neighbours 4 Bi at 2.30 Å
O ×8; neighbours 2 Bi at 2.17 Å, 2 Pb at 2.58 Å
Volume 233.5 Å³ per formula unit, formation energy -339 kcal/mol

---

PbBi3WClO8
Space group Cm (No. 8), 28 atoms in the conventional cell
Cell: a = 5.511 Å, b = 5.463 Å, c = 14.328 Å, β = 90.46 °
Bi ×2; neighbours 7 O at 2.16–2.91 Å
Bi ×2; neighbours 4 O at 2.20–2.26 Å, 4 Cl at 3.22–3.34 Å
Bi ×2; neighbours 4 O at 2.20 Å
Pb ×2; neighbours 7 O at 2.38–2.93 Å
W ×2; neighbours 6 O at 1.79–2.10 Å
Cl ×2; neighbours 4 Bi at 3.22–3.34 Å
O ×2; neighbours 1 W at 1.99 Å, 3 Bi at 2.16–2.91 Å
O ×4; neighbours 2 W at 1.80–2.10 Å
O ×2; neighbours 1 W at 1.79 Å, 3 Pb at 2.80–2.93 Å
O ×4; neighbours 2 Bi at 2.20 Å, 2 Pb at 2.38–2.44 Å
O ×4; neighbours 4 Bi at 2.18–2.70 Å
Volume 215.7 Å³ per formula unit, formation energy -507 kcal/mol

Relaxed crystal structure

PbBi3WClO8
Space group Cm (No. 8), 28 atoms in the conventional cell
Cell: a = 5.505 Å, b = 5.466 Å, c = 14.400 Å, β = 90.01 °
Bi ×2 at 0.4783 0.0000 0.2020; neighbours 5 O at 2.19–2.64 Å
Bi ×2 at 0.4225 0.0000 0.8108; neighbours 5 O at 2.17–2.65 Å
Bi ×2 at 0.9837 0.0000 0.6352; neighbours 4 O at 2.22–2.27 Å, 4 Cl at 3.15–3.28 Å
Pb ×2 at 0.9961 0.0000 0.3730; neighbours 4 O at 2.33–2.35 Å, 4 Cl at 3.45–3.48 Å
W ×2 at 0.9840 0.0000 0.9982; neighbours 6 O at 1.79–2.11 Å
Cl ×2 at 0.4976 0.0000 0.5197; neighbours 4 Bi at 3.15–3.28 Å, 4 Pb at 3.45–3.48 Å
O ×4 at 0.7495 0.7500 0.2820; neighbours 2 Bi at 2.19–2.33 Å, 2 Pb at 2.33–2.35 Å
O ×4 at 0.7456 0.7461 0.7138; neighbours 4 Bi at 2.17–2.65 Å
O ×2 at 0.0474 0.0000 0.1211; neighbours 1 W at 1.80 Å, 1 Bi at 2.64 Å
O ×2 at 0.0505 0.0000 0.8646; neighbours 1 W at 1.96 Å, 1 Bi at 2.19 Å
O ×4 at 0.2758 0.2484 0.9919; neighbours 2 W at 1.79–2.11 Å
Volume 216.7 Å³ per formula unit, formation energy -507 kcal/mol